## Relaxed crystal structures (computed, from a machine-learned potential, ±1.5 kcal/mol per atom)

ZrPtGa
Space group P-62m (No. 189), 9 atoms in the conventional cell
Cell: a = 7.090 Å, c = 3.572 Å
Zr ×3 at 0.3980 0.3980 0.5000
Ga ×3 at 0.7360 0.7360 0.0000
Pt ×2 at 0.6667 0.3333 0.0000
Pt ×1 at 0.0000 0.0000 0.5000
Volume 51.8 Å³ per formula unit, formation energy -72 kcal/mol

Zr6Pt7Ga16
Space group Fm-3m (No. 225), 116 atoms in the conventional cell
Cell: a = 12.349 Å
Zr ×24 at 0.5000 0.0000 0.6915
Ga ×32 at 0.6212 0.1212 0.8788
Ga ×32 at 0.3414 0.8414 0.6586
Pt ×4 at 0.0000 0.0000 0.5000
Pt ×24 at 0.7500 0.2500 0.0000
Volume 470.8 Å³ per formula unit, formation energy -505 kcal/mol
Same arrangement of atoms: Zr6Rh7Ga16, Hf6Pd7Ga16

PuGa6
Space group P4/nbm (No. 125), 14 atoms in the conventional cell, origin choice 2
Cell: a = 5.891 Å, c = 7.581 Å
Pu ×2 at 0.7500 0.2500 0.0000
Ga ×8 at 0.5643 0.0643 0.3505
Ga ×4 at 0.2500 0.2500 0.1598
Volume 131.5 Å³ per formula unit, formation energy -53 kcal/mol
Same arrangement of atoms: YbGa6

PuGa3
Space group R-3m (No. 166), 48 atoms in the conventional cell
Cell: a = 6.091 Å, c = 28.204 Å
Pu ×6 at 0.6667 0.3333 0.6220
Pu ×6 at 0.6667 0.3333 0.4617
Ga ×18 at 0.1667 0.8333 0.6248
Ga ×18 at 0.3006 0.1503 0.5418
Volume 75.5 Å³ per formula unit, formation energy -50 kcal/mol

PuGa4
Space group Imma (No. 74), 20 atoms in the conventional cell
Cell: a = 4.362 Å, b = 6.205 Å, c = 13.656 Å
Pu ×4 at 0.0000 0.7500 0.8878
Ga ×4 at 0.5000 0.5000 0.0000
Ga ×4 at 0.5000 0.2500 0.6074
Ga ×8 at 0.0000 0.0302 0.6986
Volume 92.4 Å³ per formula unit, formation energy -52 kcal/mol

PuRhGa
Space group P-62m (No. 189), 9 atoms in the conventional cell
Cell: a = 6.953 Å, c = 4.012 Å
Pu ×3 at 0.0000 0.4171 0.0000
Ga ×3 at 0.0000 0.7583 0.5000
Rh ×2 at 0.3333 0.6667 0.5000
Rh ×1 at 0.0000 0.0000 0.0000
Volume 56.0 Å³ per formula unit, formation energy -53 kcal/mol
Same arrangement of atoms: ThPtAl, NdPdAl

RbGa7
Space group R-3m (No. 166), 48 atoms in the conventional cell
Cell: a = 6.611 Å, c = 28.392 Å
Rb ×6 at 0.0000 0.0000 0.1955
Ga ×6 at 0.3333 0.6667 0.1227
Ga ×18 at 0.8669 0.1331 0.3146
Ga ×18 at 0.1399 0.8601 0.0776
Volume 179.1 Å³ per formula unit, formation energy -24 kcal/mol

Rb3Ga
Space group I4/mmm (No. 139), 8 atoms in the conventional cell
Cell: a = 6.369 Å, c = 10.252 Å
Rb ×4 at 0.5000 0.0000 0.7500
Rb ×2 at 0.0000 0.0000 0.5000
Ga ×2 at 0.0000 0.0000 0.0000
Volume 208.0 Å³ per formula unit, formation energy 21 kcal/mol